## Crystal structures of Mg14ZnNiO16 (calculated, machine-learned potential, ±7 meV/atom)

1) P4/mmm, 293.8 Å³ per formula unit, relative energy 0 meV/atom
   Mg: 6 O at 2.07–2.10 Å
   Zn: 6 O at 2.09–2.12 Å
   Ni: 6 O at 2.09 Å
   O: 4 to 6 Mg at 2.07–2.10 Å, 0 to 2 Zn at 2.09–2.12 Å, 0 to 2 Ni at 2.09 Å

2) Pmmm, 293.8 Å³ per formula unit, relative energy 0 meV/atom
   Mg: 6 O at 2.07–2.10 Å
   Zn: 6 O at 2.09–2.11 Å
   Ni: 6 O at 2.08–2.10 Å
   O: 4 to 6 Mg at 2.07–2.10 Å, 0 to 2 Zn at 2.09–2.11 Å, 0 to 2 Ni at 2.08–2.10 Å

---

## Crystal structures of Mg14ZnSb (±2 kcal/mol)

1) P-6m2, 352.7 Å³ per formula unit, relative energy 0.0 kcal/mol; a = 6.297 Å, c = 10.271 Å
   Mg: 10 to 12 Mg at 3.10–3.20 Å, 0 to 2 Zn at 3.09–3.15 Å, 0 to 2 Sb at 3.15–3.20 Å
   Zn: 12 Mg at 3.09–3.15 Å
   Sb: 12 Mg at 3.15–3.20 Å
2) Amm2, 355.0 Å³ per formula unit, relative energy 2.6 kcal/mol; a = 10.176 Å, b = 6.436 Å, c = 10.839 Å
   Mg: 8 to 12 Mg at 3.09–3.30 Å, 0 to 2 Zn at 3.06–3.24 Å, 0 to 2 Sb at 3.09–3.19 Å
   Zn: 10 Mg at 3.06–3.24 Å, 2 Sb at 3.22 Å
   Sb: 10 Mg at 3.09–3.19 Å, 2 Zn at 3.22 Å

---

## Crystal structures of Mg14ZnSn (±10 kJ/mol)

A) P-6m2, 351.8 Å³ per formula unit, energy above the lowest 0.0 kJ/mol
   Mg: 10 to 12 Mg at 3.10–3.19 Å, 0 to 2 Zn at 3.09–3.15 Å, 0 to 2 Sn at 3.15–3.18 Å
   Zn: 12 Mg at 3.09–3.15 Å
   Sn: 12 Mg at 3.15–3.18 Å

B) Amm2, 353.5 Å³ per formula unit, energy above the lowest 8.7 kJ/mol
   Mg: 8 to 12 Mg at 3.09–3.26 Å, 0 to 2 Zn at 3.06–3.24 Å, 0 to 2 Sn at 3.08–3.18 Å
   Zn: 10 Mg at 3.06–3.24 Å, 2 Sn at 3.19 Å
   Sn: 10 Mg at 3.08–3.18 Å, 2 Zn at 3.19 Å

---

## Crystal structures of Mg14ZnTiO16 (±20 kJ/mol)

A) P4/mmm, 298.3 Å³ per formula unit, relative energy 0.0 kJ/mol; a = 8.424 Å, c = 4.203 Å
   Mg: 6 O at 2.05–2.14 Å
   Ti: 6 O at 2.10–2.17 Å
   Zn: 6 O at 2.10–2.12 Å
   O: 4 to 6 Mg at 2.05–2.14 Å, 0 to 2 Zn at 2.10–2.12 Å, 0 to 2 Ti at 2.10–2.17 Å
B) Pmmm, 298.4 Å³ per formula unit, relative energy 3.0 kJ/mol; a = 4.203 Å, b = 8.420 Å, c = 8.431 Å
   Mg: 6 O at 2.04–2.14 Å
   Ti: 6 O at 2.10–2.17 Å
   Zn: 6 O at 2.07–2.14 Å
   O: 4 to 6 Mg at 2.04–2.14 Å, 0 to 2 Zn at 2.07–2.14 Å, 0 to 2 Ti at 2.10–2.17 Å

---

## Crystal structures of Mg14ZnVO16 (±5 kcal/mol)

a) P4/mmm, 296.2 Å³ per formula unit, energy above the lowest 0.0 kcal/mol; a = 8.396 Å, c = 4.202 Å
   Mg: 6 O at 2.07–2.11 Å
   V: 6 O at 2.10–2.13 Å
   Zn: 6 O at 2.10–2.12 Å
   O: 4 to 6 Mg at 2.07–2.11 Å, 0 to 2 Zn at 2.10–2.12 Å, 0 to 2 V at 2.10–2.13 Å
b) Pmmm, 296.4 Å³ per formula unit, energy above the lowest 0.5 kcal/mol; a = 4.201 Å, b = 8.398 Å, c = 8.400 Å
   Mg: 6 O at 2.06–2.11 Å
   V: 6 O at 2.10–2.13 Å
   Zn: 6 O at 2.08–2.13 Å
   O: 4 to 6 Mg at 2.06–2.11 Å, 0 to 2 Zn at 2.08–2.13 Å, 0 to 2 V at 2.10–2.13 Å

---

## Crystal structures of Mg14ZrB (±10 kJ/mol)

A) P-6m2, 338.3 Å³ per formula unit, relative energy 120.6 kJ/mol
   Mg: 10 to 12 Mg at 2.96–3.33 Å, 0 to 2 Zr at 3.12–3.14 Å
   Zr: 12 Mg at 3.12–3.14 Å

B) P1, 345.8 Å³ per formula unit, relative energy 0.0 kJ/mol
   Mg: 8 to 11 Mg at 2.79–3.52 Å, 0 to 1 B at 2.47–2.77 Å, 0 to 2 Zr at 3.00–3.62 Å
   Zr: 1 B at 2.33 Å, 13 Mg at 3.00–3.62 Å
   B: 1 Zr at 2.33 Å, 7 Mg at 2.47–2.77 Å